Relaxed crystal structures (calculated, ±0.07 eV per atom)

YbPu3
Space group I4/mmm (No. 139), 8 atoms in the conventional cell
Cell: a = 4.814 Å, c = 9.689 Å
Yb ×2 at 0.0000 0.0000 0.0000; neighbours 12 Pu at 3.40 Å
Pu ×4 at 0.0000 0.5000 0.2500; neighbours 8 Pu at 3.40 Å, 4 Yb at 3.41 Å
Pu ×2 at 0.5000 0.5000 0.0000; neighbours 4 Yb at 3.40 Å, 8 Pu at 3.41 Å
Volume 112.3 Å³ per formula unit, formation energy 0.36 eV per formula unit

---

MgZn2Ti2O6
Space group P-1 (No. 2), 11 atoms in the conventional cell
Cell: a = 5.071 Å, b = 5.138 Å, c = 5.550 Å, α = 94.89 °, β = 109.10 °, γ = 118.56 °
Mg ×1 at 0.0000 0.0000 0.0000; neighbours 6 O at 2.01–2.10 Å
Ti ×2 at 0.6334 0.8327 0.4692; neighbours 6 O at 1.91–2.18 Å, 1 Ti at 2.71 Å
Zn ×2 at 0.2109 0.6134 0.8521; neighbours 4 O at 1.92–2.15 Å
O ×2 at 0.5332 0.6069 0.7461; neighbours 1 Zn at 1.92 Å, 2 Ti at 2.05–2.07 Å, 1 Mg at 2.10 Å
O ×2 at 0.1195 0.9139 0.7049; neighbours 2 Ti at 1.91–2.18 Å, 1 Zn at 1.98 Å, 1 Mg at 2.01 Å
O ×2 at 0.8003 0.2217 0.7851; neighbours 2 Zn at 1.97–2.15 Å, 2 Ti at 2.05–2.14 Å, 1 Mg at 2.07 Å
Volume 114.8 Å³ per formula unit, formation energy -28.43 eV per formula unit

---

Ba2VMoO6
Space group Fm-3m (No. 225), 40 atoms in the conventional cell
Cell: a = 7.967 Å
Ba ×8 at 0.7500 0.2500 0.2500; neighbours 12 O at 2.82 Å
V ×4 at 0.5000 0.0000 0.5000; neighbours 6 O at 2.01 Å
Mo ×4 at 0.0000 0.5000 0.0000; neighbours 6 O at 1.97 Å
O ×24 at 0.0000 0.0000 0.7477; neighbours 1 Mo at 1.97 Å, 1 V at 2.01 Å, 4 Ba at 2.82 Å
Volume 126.4 Å³ per formula unit, formation energy -28.21 eV per formula unit

* * *

Crystal structures of YbPu3 (±7 meV/atom)

a) I4/mmm, 112.3 Å³ per formula unit, energy above the lowest 0 meV/atom
   Yb: 12 Pu at 3.40 Å
   Pu: 8 Pu at 3.40 Å, 4 Yb at 3.41 Å
   Pu: 4 Yb at 3.40 Å, 8 Pu at 3.41 Å

b) P6_3/mmc, 113.5 Å³ per formula unit, energy above the lowest 6 meV/atom
   Yb: 12 Pu at 3.43 Å
   Pu: 8 Pu at 3.37–3.50 Å, 4 Yb at 3.43 Å